Crystal structures (computed, machine-learned potential, ±0.05 eV per atom)

### Sr2Mg
Space group P-6m2 (No. 187), 6 atoms in the conventional cell
Cell: a = 4.155 Å, c = 17.854 Å
Sr ×1; neighbours 12 Sr at 4.15–4.25 Å
Sr ×2; neighbours 3 Mg at 3.61 Å, 9 Sr at 4.15–4.25 Å
Sr ×1; neighbours 6 Mg at 3.62 Å, 6 Sr at 4.15 Å
Mg ×2; neighbours 6 Sr at 3.61 Å
Volume 133.4 Å³ per formula unit, formation energy 0.26 eV per formula unit

### NiEr3GaS7
Space group P6_3 (No. 173), 24 atoms in the conventional cell
Cell: a = 9.464 Å, c = 6.080 Å
Er ×6; neighbours 7 S at 2.71–2.94 Å
Ga ×2; neighbours 4 S at 2.24–2.26 Å
Ni ×2; neighbours 6 S at 2.42–2.51 Å
S ×6; neighbours 1 Ga at 2.26 Å, 3 Er at 2.74–2.94 Å
S ×2; neighbours 1 Ga at 2.24 Å, 3 Er at 2.71 Å
S ×6; neighbours 2 Ni at 2.42–2.51 Å, 3 Er at 2.71–2.81 Å
Volume 235.8 Å³ per formula unit, formation energy -21.32 eV per formula unit
Same arrangement of atoms: Y3MnAlS7, NiDy3GaS7, CoEr3GaS7, NiDy3GaSe7

### Fe2ClO3
Space group C2/m (No. 12), 24 atoms in the conventional cell
Cell: a = 9.627 Å, b = 6.466 Å, c = 5.639 Å, β = 116.81 °
Fe ×2; neighbours 6 O at 1.85–1.91 Å
Fe ×4; neighbours 4 O at 1.97–2.02 Å, 2 Cl at 2.43 Å
Fe ×2; neighbours 4 O at 1.85 Å, 2 Cl at 2.56 Å
Cl ×4; neighbours 3 Fe at 2.43–2.56 Å
O ×8; neighbours 3 Fe at 1.85–2.02 Å
O ×4; neighbours 3 Fe at 1.85–1.97 Å
Volume 78.3 Å³ per formula unit, formation energy -7.14 eV per formula unit

Crystal structure (±0.7 kcal/mol per atom)

Li2VC2O6
Space group I2_12_12_1 (No. 24), 88 atoms in the conventional cell
Cell: a = 9.680 Å, b = 10.363 Å, c = 10.555 Å
Li ×4 at 0.7500 0.1175 0.0000; neighbours 4 O at 1.82–2.22 Å
Li ×4 at 0.7500 0.5697 0.5000; neighbours 4 O at 1.92–2.08 Å
Li ×4 at 0.5000 0.2500 0.2433; neighbours 4 O at 1.87–2.15 Å
Li ×4 at 0.5000 0.7500 0.8226; neighbours 4 O at 1.90–1.93 Å
V ×4 at 0.5000 0.7500 0.5348; neighbours 6 O at 2.07–2.15 Å
V ×4 at 0.7500 0.2781 0.5000; neighbours 6 O at 2.11–2.16 Å
C ×8 at 0.2365 0.7821 0.7042; neighbours 3 O at 1.27–1.30 Å
C ×8 at 0.0176 0.4511 0.4623; neighbours 3 O at 1.27–1.29 Å
O ×8 at 0.1584 0.7829 0.6036; neighbours 1 C at 1.30 Å, 3 Li at 2.08–2.22 Å, 1 V at 2.15 Å
O ×8 at 0.1764 0.7773 0.8113; neighbours 1 C at 1.27 Å, 1 Li at 1.87 Å, 1 V at 2.11 Å
O ×8 at 0.3668 0.7861 0.6911; neighbours 1 C at 1.27 Å, 1 Li at 1.93 Å, 1 V at 2.13 Å
O ×8 at 0.4274 0.5631 0.5222; neighbours 1 C at 1.29 Å, 1 Li at 1.82 Å, 1 V at 2.07 Å
O ×8 at 0.8856 0.4398 0.4640; neighbours 1 C at 1.28 Å, 1 Li at 1.92 Å, 1 V at 2.16 Å
O ×8 at 0.0951 0.3542 0.4426; neighbours 1 C at 1.27 Å, 1 Li at 1.90 Å, 1 V at 2.12 Å
Volume 132.3 Å³ per formula unit, formation energy -489 kcal/mol